TeO3 with oxides of the 3d metals (computed, from a machine-learned potential, ±4 kcal/mol)

| element | reaction | reaction energy per formula unit formed (kcal/mol) |
| --- | --- | --- |
| Mn | MnO + TeO3 = MnTeO4 | −18 |
| Co | CoO + TeO3 = CoTeO4 | −23 |
| Ni | NiO + TeO3 = NiTeO4 | −19 |
| Cu | CuO + TeO3 = CuTeO4 | −11 |

* * *

TiO2 with oxides of the 3d metals (±11 kJ/mol)

element  reaction                 energy per formula unit of product (kJ/mol)
Mn       2 MnO + TiO2 -> Mn2TiO4  -37
Co       2 CoO + TiO2 -> Co2TiO4  -29
Zn       2 ZnO + TiO2 -> Zn2TiO4  -4

* * *

TiO2 with oxides of the alkaline earth metals (±30 kJ/mol)

| element | reaction | reaction energy per formula unit formed (kJ/mol) |
| --- | --- | --- |
| Ca | 4 CaO + 3 TiO2 → Ca4Ti3O10 | -236 |
| Sr | 4 SrO + 3 TiO2 → Sr4Ti3O10 | -431 |
| Ba | 4 BaO + 3 TiO2 → Ba4Ti3O10 | -516 |